Crystal structure (calculated, machine-learned potential, ±0.03 eV per atom)

NaTiPO5
Space group P2_1 (No. 4), 64 atoms in the conventional cell
Cell: a = 8.677 Å, b = 10.459 Å, c = 9.124 Å, β = 90.01 °
Na ×2; neighbours 4 O at 2.33–2.38 Å
Na ×2; neighbours 5 O at 2.40–3.02 Å
Na ×2; neighbours 5 O at 2.35–3.05 Å
Na ×2; neighbours 7 O at 2.32–2.87 Å
Ti ×2; neighbours 6 O at 1.80–2.10 Å
Ti ×2; neighbours 6 O at 1.82–2.06 Å
Ti ×2; neighbours 6 O at 1.79–2.13 Å
Ti ×2; neighbours 6 O at 1.81–2.12 Å
P ×2; neighbours 4 O at 1.53 Å
P ×2; neighbours 4 O at 1.52–1.54 Å
P ×2; neighbours 4 O at 1.52–1.54 Å
P ×2; neighbours 4 O at 1.53 Å
O ×2; neighbours 1 P at 1.54 Å, 1 Ti at 1.99 Å, 1 Na at 2.44 Å
O ×2; neighbours 1 P at 1.53 Å, 1 Ti at 1.98 Å, 1 Na at 2.49 Å
O ×2; neighbours 1 P at 1.53 Å, 1 Ti at 2.05 Å, 1 Na at 2.35 Å
O ×2; neighbours 1 P at 1.52 Å, 1 Ti at 2.06 Å, 1 Na at 2.32 Å
O ×2; neighbours 2 Ti at 1.80–1.86 Å, 1 Na at 2.69 Å
O ×2; neighbours 2 Ti at 1.81–1.84 Å, 1 Na at 3.02 Å
O ×2; neighbours 1 P at 1.54 Å, 1 Ti at 1.97 Å, 1 Na at 2.33 Å
O ×2; neighbours 1 P at 1.54 Å, 1 Ti at 1.99 Å, 1 Na at 2.34 Å
O ×2; neighbours 2 Ti at 1.79–1.90 Å, 1 Na at 2.50 Å
O ×2; neighbours 2 Ti at 1.82–1.85 Å, 1 Na at 2.40 Å
O ×2; neighbours 1 P at 1.54 Å, 1 Ti at 2.13 Å, 2 Na at 2.42–2.43 Å
O ×2; neighbours 1 P at 1.54 Å, 1 Ti at 2.12 Å, 2 Na at 2.43–2.56 Å
O ×2; neighbours 1 P at 1.52 Å, 1 Ti at 2.08 Å, 1 Na at 2.42 Å
O ×2; neighbours 1 P at 1.53 Å, 1 Ti at 1.95 Å
O ×2; neighbours 1 P at 1.53 Å, 1 Ti at 1.94 Å
O ×2; neighbours 1 P at 1.53 Å, 1 Ti at 1.94 Å
O ×2; neighbours 1 P at 1.53 Å, 1 Ti at 1.96 Å, 1 Na at 2.87 Å
O ×2; neighbours 1 P at 1.53 Å, 1 Ti at 1.98 Å, 1 Na at 2.44 Å
O ×2; neighbours 1 P at 1.53 Å, 1 Ti at 2.10 Å, 2 Na at 2.38–3.05 Å
O ×2; neighbours 1 P at 1.54 Å, 1 Ti at 2.05 Å, 2 Na at 2.38–2.81 Å
Volume 103.5 Å³ per formula unit, formation energy -22.75 eV per formula unit

* * *

Crystal structures (±0.7 kcal/mol per atom)

### K2NaScBr6
Space group Fm-3m (No. 225), 40 atoms in the conventional cell
Cell: a = 10.824 Å
K ×8 at 0.7500 0.7500 0.2500; neighbours 12 Br at 3.83 Å
Na ×4 at 0.0000 0.0000 0.0000; neighbours 6 Br at 2.80 Å
Sc ×4 at 0.5000 0.0000 0.0000; neighbours 6 Br at 2.61 Å
Br ×24 at 0.7414 0.0000 0.0000; neighbours 1 Sc at 2.61 Å, 1 Na at 2.80 Å, 4 K at 3.83 Å
Volume 317.0 Å³ per formula unit, formation energy -447 kcal/mol
Same arrangement of atoms: Ba2SrUO6, Cs2NaGaBr6, Rb2CuBiI6, Ba2EuNbO6

### FeOF
Space group C2 (No. 5), 48 atoms in the conventional cell
Cell: a = 6.567 Å, b = 6.566 Å, c = 11.994 Å, β = 90.00 °
Fe ×4 at 0.9631 0.0027 0.3750; neighbours 3 O at 1.86–1.92 Å, 3 F at 2.04–2.16 Å
Fe ×4 at 0.9646 0.0189 0.8748; neighbours 3 O at 1.87–1.90 Å, 3 F at 2.09–2.15 Å
Fe ×2 at 0.5000 0.0402 0.5000; neighbours 3 O at 1.86–1.92 Å, 3 F at 2.04–2.16 Å
Fe ×2 at 0.5000 0.9783 0.0000; neighbours 3 O at 1.89–1.92 Å, 3 F at 2.04–2.10 Å
Fe ×4 at 0.4989 0.9719 0.2507; neighbours 3 O at 1.87–1.92 Å, 3 F at 2.03–2.14 Å
O ×4 at 0.4993 0.6875 0.7479; neighbours 3 Fe at 1.87–1.92 Å
O ×2 at 0.5000 0.6909 0.0000; neighbours 3 Fe at 1.89 Å
O ×4 at 0.3194 0.0056 0.6248; neighbours 3 Fe at 1.86–1.92 Å
O ×4 at 0.3186 0.9979 0.1253; neighbours 3 Fe at 1.87–1.92 Å
O ×2 at 0.5000 0.3232 0.5000; neighbours 3 Fe at 1.86–1.92 Å
F ×2 at 0.5000 0.7118 0.5000; neighbours 3 Fe at 2.05–2.16 Å
F ×4 at 0.2917 0.0049 0.3754; neighbours 3 Fe at 2.03–2.16 Å
F ×4 at 0.2903 0.9920 0.8746; neighbours 3 Fe at 2.04–2.15 Å
F ×4 at 0.5008 0.2972 0.7513; neighbours 3 Fe at 2.04–2.14 Å
F ×2 at 0.5000 0.2983 0.0000; neighbours 3 Fe at 2.10 Å
Volume 32.3 Å³ per formula unit, formation energy -144 kcal/mol